# Relaxed crystal structures (calculated, machine-learned potential, ±0.7 kcal/mol per atom)

### Sr6Cu3La3Ti3O20
Space group Cm (No. 8), 70 atoms in the conventional cell
Cell: a = 20.500 Å, b = 3.865 Å, c = 11.606 Å, β = 100.91 °
Sr ×2; neighbours 10 O at 2.62–2.78 Å
Sr ×2; neighbours 10 O at 2.56–2.76 Å
Sr ×2; neighbours 12 O at 2.64–2.85 Å
Sr ×2; neighbours 9 O at 2.41–2.95 Å
Sr ×2; neighbours 9 O at 2.51–2.98 Å
Sr ×2; neighbours 9 O at 2.45–2.99 Å
La ×2; neighbours 9 O at 2.36–2.71 Å
La ×2; neighbours 9 O at 2.28–2.69 Å
La ×2; neighbours 9 O at 2.47–2.71 Å
Ti ×2; neighbours 6 O at 1.85–1.99 Å
Ti ×2; neighbours 6 O at 1.87–2.00 Å
Ti ×2; neighbours 6 O at 1.85–2.14 Å
Cu ×2; neighbours 5 O at 1.86–2.25 Å
Cu ×2; neighbours 6 O at 1.93–2.05 Å
Cu ×2; neighbours 5 O at 1.94–2.32 Å
O ×2; neighbours 2 Cu at 1.94 Å, 4 Sr at 2.56–2.67 Å
O ×2; neighbours 2 Ti at 1.93 Å, 1 La at 2.57 Å, 3 Sr at 2.75–2.84 Å
O ×2; neighbours 2 Ti at 1.94 Å, 1 La at 2.50 Å, 3 Sr at 2.66–2.79 Å
O ×2; neighbours 1 Cu at 2.25 Å, 1 Sr at 2.41 Å, 4 La at 2.69 Å
O ×2; neighbours 1 Ti at 1.95 Å, 3 Sr at 2.51–2.99 Å, 2 La at 2.65 Å
O ×2; neighbours 1 Cu at 2.05 Å, 3 La at 2.36–2.68 Å, 2 Sr at 2.84 Å
O ×2; neighbours 1 Cu at 1.89 Å, 1 Ti at 1.99 Å, 2 Sr at 2.63 Å, 2 La at 2.69 Å
O ×2; neighbours 1 Ti at 1.85 Å, 1 Cu at 2.04 Å, 4 Sr at 2.51–2.77 Å
O ×2; neighbours 2 Cu at 1.86–1.99 Å, 2 La at 2.61 Å, 2 Sr at 2.64 Å
O ×2; neighbours 2 Ti at 1.94–1.99 Å, 4 Sr at 2.70–2.76 Å
O ×2; neighbours 1 Ti at 1.85 Å, 1 Cu at 2.01 Å, 4 Sr at 2.64–2.74 Å
O ×2; neighbours 1 Ti at 1.87 Å, 1 Cu at 1.95 Å, 4 Sr at 2.63–2.70 Å
O ×2; neighbours 1 Ti at 1.87 Å, 1 Cu at 1.96 Å, 4 Sr at 2.65 Å
O ×2; neighbours 2 Ti at 1.98 Å, 2 La at 2.56 Å, 2 Sr at 2.85 Å
O ×2; neighbours 1 La at 2.28 Å, 1 Cu at 2.32 Å, 4 Sr at 2.64–2.68 Å
O ×2; neighbours 1 Ti at 2.00 Å, 3 Sr at 2.45–2.98 Å, 2 La at 2.71 Å
O ×2; neighbours 1 Ti at 2.14 Å, 3 La at 2.47–2.64 Å, 2 Sr at 2.95 Å
O ×2; neighbours 2 Cu at 1.93 Å, 2 La at 2.61 Å, 2 Sr at 2.62–2.69 Å
O ×2; neighbours 2 Ti at 1.93 Å, 1 La at 2.61 Å, 3 Sr at 2.69–2.76 Å
O ×2; neighbours 2 Cu at 1.93 Å, 1 La at 2.51 Å, 3 Sr at 2.54–2.74 Å
Volume 451.4 Å³ per formula unit, formation energy -2399 kcal/mol

---

### SrCu4La7Ti4O22
Space group P1 (No. 1), 38 atoms in the conventional cell
Cell: a = 5.536 Å, b = 5.635 Å, c = 15.488 Å, α = 90.28 °, β = 90.35 °, γ = 92.24 °
Sr ×1; neighbours 10 O at 2.41–3.20 Å
La ×1; neighbours 11 O at 2.39–3.29 Å
La ×1; neighbours 11 O at 2.41–3.19 Å
La ×1; neighbours 10 O at 2.39–3.28 Å
La ×1; neighbours 11 O at 2.38–3.40 Å
La ×1; neighbours 8 O at 2.35–3.22 Å
La ×1; neighbours 10 O at 2.37–3.38 Å
La ×1; neighbours 10 O at 2.35–3.33 Å
Ti ×1; neighbours 6 O at 1.87–2.03 Å
Ti ×1; neighbours 6 O at 1.89–1.98 Å
Ti ×1; neighbours 6 O at 1.90–2.02 Å
Ti ×1; neighbours 6 O at 1.89–2.03 Å
Cu ×1; neighbours 5 O at 2.00–2.23 Å
Cu ×1; neighbours 5 O at 1.96–2.12 Å
Cu ×1; neighbours 5 O at 2.02–2.22 Å
Cu ×1; neighbours 5 O at 2.02–2.22 Å
O ×1; neighbours 2 Ti at 1.97–2.03 Å, 4 La at 2.40–3.22 Å
O ×1; neighbours 1 Ti at 1.98 Å, 1 Cu at 2.03 Å, 3 La at 2.42–2.74 Å
O ×1; neighbours 1 Ti at 1.99 Å, 1 Cu at 2.02 Å, 3 La at 2.48–2.68 Å, 1 Sr at 3.20 Å
O ×1; neighbours 1 Ti at 1.97 Å, 1 Cu at 2.02 Å, 3 La at 2.45–2.77 Å
O ×1; neighbours 1 Cu at 1.96 Å, 1 Ti at 2.03 Å, 3 La at 2.58–2.78 Å, 1 Sr at 3.18 Å
O ×1; neighbours 1 Ti at 1.94 Å, 1 Cu at 2.23 Å, 3 La at 2.41–3.33 Å, 1 Sr at 2.69 Å
O ×1; neighbours 1 Ti at 1.92 Å, 1 Cu at 2.22 Å, 4 La at 2.44–3.33 Å
O ×1; neighbours 1 Ti at 2.03 Å, 1 Cu at 2.09 Å, 3 La at 2.50–3.23 Å, 1 Sr at 2.81 Å
O ×1; neighbours 1 Ti at 1.93 Å, 1 Cu at 2.22 Å, 4 La at 2.40–3.38 Å
O ×1; neighbours 2 Ti at 1.92–2.02 Å, 2 La at 2.41–3.17 Å, 2 Sr at 2.59–3.10 Å
O ×1; neighbours 1 Ti at 1.90 Å, 1 Cu at 2.12 Å, 4 La at 2.39–3.28 Å
O ×1; neighbours 1 Ti at 1.89 Å, 1 Cu at 2.15 Å, 4 La at 2.41–3.24 Å
O ×1; neighbours 1 Ti at 1.94 Å, 1 Cu at 2.21 Å, 3 La at 2.35–2.81 Å
O ×1; neighbours 1 Ti at 1.93 Å, 1 Cu at 2.21 Å, 3 La at 2.38–2.74 Å
O ×1; neighbours 1 Ti at 2.01 Å, 1 Cu at 2.05 Å, 1 Sr at 2.49 Å, 3 La at 2.50–3.19 Å
O ×1; neighbours 1 Ti at 1.92 Å, 1 Cu at 2.16 Å, 1 Sr at 2.41 Å, 3 La at 2.45–3.29 Å
O ×1; neighbours 1 Ti at 1.98 Å, 1 Cu at 2.02 Å, 3 La at 2.39–2.84 Å
O ×1; neighbours 1 Ti at 1.99 Å, 1 Cu at 2.03 Å, 3 La at 2.37–2.90 Å
O ×1; neighbours 1 Ti at 1.92 Å, 1 Cu at 1.96 Å, 3 La at 2.50–3.40 Å, 1 Sr at 2.70 Å
O ×1; neighbours 1 Ti at 1.94 Å, 1 Cu at 2.00 Å, 2 La at 2.35–2.83 Å, 1 Sr at 2.69 Å
O ×1; neighbours 1 Ti at 1.89 Å, 1 Cu at 2.12 Å, 4 La at 2.38–3.22 Å
O ×1; neighbours 1 Ti at 1.87 Å, 1 Cu at 2.16 Å, 4 La at 2.39–3.21 Å
Volume 482.8 Å³ per formula unit, formation energy -2681 kcal/mol

---

### TlSrCuLaO5
Space group P4mm (No. 99), 9 atoms in the conventional cell
Cell: a = 3.756 Å, c = 8.798 Å
Sr ×1; neighbours 9 O at 2.67–2.71 Å
La ×1; neighbours 9 O at 2.50–2.73 Å
Tl ×1; neighbours 6 O at 2.02–2.66 Å
Cu ×1; neighbours 6 O at 1.88–2.42 Å
O ×1; neighbours 1 Tl at 2.02 Å, 1 Cu at 2.31 Å, 4 Sr at 2.70 Å
O ×1; neighbours 1 Tl at 2.04 Å, 1 Cu at 2.42 Å, 4 La at 2.73 Å
O ×2; neighbours 2 Cu at 1.88 Å, 2 La at 2.50 Å, 2 Sr at 2.71 Å
O ×1; neighbours 1 La at 2.52 Å, 4 Tl at 2.66 Å, 1 Sr at 2.67 Å
Volume 124.1 Å³ per formula unit, formation energy -453 kcal/mol

---

### SrZnCu3La7O16
Space group P1 (No. 1), 28 atoms in the conventional cell
Cell: a = 5.382 Å, b = 7.062 Å, c = 10.311 Å, α = 72.69 °, β = 89.80 °, γ = 89.72 °
Sr ×1; neighbours 9 O at 2.42–2.85 Å
La ×1; neighbours 9 O at 2.35–3.05 Å
La ×1; neighbours 9 O at 2.34–2.96 Å
La ×1; neighbours 9 O at 2.32–2.89 Å
La ×1; neighbours 9 O at 2.42–3.02 Å
La ×1; neighbours 9 O at 2.41–3.06 Å
La ×1; neighbours 9 O at 2.31–2.92 Å
La ×1; neighbours 9 O at 2.34–2.99 Å
Zn ×1; neighbours 5 O at 1.93–2.24 Å
Cu ×1; neighbours 6 O at 1.89–2.44 Å
Cu ×1; neighbours 6 O at 1.88–2.43 Å
Cu ×1; neighbours 6 O at 1.85–2.45 Å
O ×1; neighbours 2 Cu at 1.88 Å, 3 La at 2.54–2.66 Å, 1 Sr at 2.74 Å
O ×1; neighbours 4 La at 2.34–3.05 Å, 1 Cu at 2.43 Å, 1 Sr at 2.81 Å
O ×1; neighbours 5 La at 2.35–2.96 Å, 1 Cu at 2.44 Å
O ×1; neighbours 1 Cu at 1.88 Å, 1 Zn at 1.94 Å, 4 La at 2.56–2.72 Å
O ×1; neighbours 2 Cu at 1.89 Å, 3 La at 2.59–2.63 Å, 1 Sr at 2.65 Å
O ×1; neighbours 1 Zn at 2.24 Å, 5 La at 2.42–2.89 Å
O ×1; neighbours 5 La at 2.32–3.02 Å, 1 Cu at 2.40 Å
O ×1; neighbours 1 Cu at 1.85 Å, 1 Zn at 1.95 Å, 4 La at 2.59–2.69 Å
O ×1; neighbours 1 Cu at 1.88 Å, 1 Zn at 1.93 Å, 4 La at 2.59–2.68 Å
O ×1; neighbours 4 La at 2.31–3.06 Å, 1 Cu at 2.45 Å, 1 Sr at 2.84 Å
O ×1; neighbours 5 La at 2.41–2.92 Å
O ×1; neighbours 2 Cu at 1.86–1.90 Å, 3 La at 2.57–2.65 Å, 1 Sr at 2.71 Å
O ×1; neighbours 1 Cu at 1.85 Å, 1 Zn at 1.95 Å, 4 La at 2.58–2.72 Å
O ×1; neighbours 3 La at 2.34–2.67 Å, 1 Cu at 2.34 Å, 2 Sr at 2.64–2.85 Å
O ×1; neighbours 1 Cu at 2.33 Å, 1 Sr at 2.42 Å, 4 La at 2.47–2.99 Å
O ×1; neighbours 2 Cu at 1.86–1.91 Å, 3 La at 2.57–2.65 Å, 1 Sr at 2.61 Å
Volume 374.2 Å³ per formula unit, formation energy -1848 kcal/mol

---

### Sr3Zn2Cu10La21O48
Space group Pm (No. 6), 84 atoms in the conventional cell
Cell: a = 5.367 Å, b = 5.307 Å, c = 39.313 Å, β = 90.16 °
Sr: neighbours 9 O at 2.44–2.84 Å
La: neighbours 9 O at 2.27–3.05 Å
Zn: neighbours 5 O at 1.93–2.22 Å
Cu: neighbours 5 to 6 O at 1.86–2.47 Å
O: neighbours 0 to 2 Cu at 1.86–2.47 Å, 3 to 5 La at 2.27–3.05 Å, 0 to 2 Sr at 2.44–2.84 Å, 0 to 1 Zn at 1.93–2.22 Å
Volume 1119.7 Å³ per formula unit, formation energy -5501 kcal/mol

---

### CuLa2Te2O
Space group P-4m2 (No. 115), 6 atoms in the conventional cell
Cell: a = 4.267 Å, c = 7.939 Å
La ×2; neighbours 2 O at 2.44 Å, 6 Te at 3.30–4.25 Å, 2 Cu at 3.51 Å
Cu ×1; neighbours 4 Te at 2.58 Å, 4 La at 3.51 Å
Te ×2; neighbours 2 Cu at 2.58 Å, 6 La at 3.30–4.25 Å
O ×1; neighbours 4 La at 2.44 Å
Volume 144.5 Å³ per formula unit, formation energy -260 kcal/mol

---

### CuLa2Ti3O10
Space group I-4m2 (No. 119), 32 atoms in the conventional cell
Cell: a = 3.824 Å, c = 25.973 Å
La ×4; neighbours 12 O at 2.48–2.88 Å
Ti ×4; neighbours 6 O at 1.78–2.26 Å
Ti ×2; neighbours 6 O at 1.91 Å
Cu ×2; neighbours 4 O at 1.98 Å
O ×4; neighbours 1 Ti at 1.78 Å, 2 Cu at 1.98 Å
O ×4; neighbours 2 Ti at 1.95 Å, 2 La at 2.54 Å
O ×4; neighbours 2 Ti at 1.97 Å, 2 La at 2.48 Å
O ×4; neighbours 2 Ti at 1.92–2.26 Å, 4 La at 2.71 Å
O ×4; neighbours 2 Ti at 1.91 Å, 4 La at 2.85–2.88 Å
Volume 189.9 Å³ per formula unit, formation energy -1173 kcal/mol
Same arrangement of atoms: NiLa2Ti3O10

---

### CuLa2Ti2O8
Space group P-4m2 (No. 115), 13 atoms in the conventional cell
Cell: a = 3.717 Å, c = 12.069 Å
La ×2; neighbours 9 O at 2.40–2.68 Å
Ti ×2; neighbours 6 O at 1.78–2.68 Å
Cu ×1; neighbours 4 O at 1.96 Å
O ×2; neighbours 1 Ti at 1.78 Å, 2 Cu at 1.96 Å
O ×2; neighbours 5 La at 2.40–2.68 Å, 1 Ti at 2.68 Å
O ×2; neighbours 2 Ti at 1.91 Å, 2 La at 2.53 Å
O ×2; neighbours 2 Ti at 1.93 Å, 2 La at 2.49 Å
Volume 166.8 Å³ per formula unit, formation energy -929 kcal/mol